# Crystal structures (computed, ±0.03 eV/atom)

KEuFe4O12
Space group P4/mmm (No. 123), 18 atoms in the conventional cell
Cell: a = 5.265 Å, c = 7.436 Å
K ×1; neighbours 12 O at 2.63–2.76 Å
Eu ×1; neighbours 12 O at 2.50–2.63 Å
Fe ×4; neighbours 6 O at 1.82–1.89 Å
O ×8; neighbours 2 Fe at 1.87 Å, 1 Eu at 2.50 Å, 1 K at 2.76 Å
O ×2; neighbours 2 Fe at 1.89 Å, 2 Eu at 2.63 Å
O ×2; neighbours 2 Fe at 1.82 Å, 2 K at 2.63 Å
Volume 206.1 Å³ per formula unit, formation energy -1.258 eV/atom
Same arrangement of atoms: Co4SmEuO12, SrDyMn4O12, KNaW4O12, SrCo4NdO12

---

KSrEuFeO6
Space group F-43m (No. 216), 40 atoms in the conventional cell
Cell: a = 8.127 Å
K ×4; neighbours 12 O at 2.88 Å
Sr ×4; neighbours 12 O at 2.88 Å
Eu ×4; neighbours 6 O at 2.22 Å
Fe ×4; neighbours 6 O at 1.84 Å
O ×24; neighbours 1 Fe at 1.84 Å, 1 Eu at 2.22 Å, 2 K at 2.88 Å, 2 Sr at 2.88 Å
Volume 134.2 Å³ per formula unit, formation energy -2.075 eV/atom
Same arrangement of atoms: NaCaTbSeO6, NaBaTbWO6, BaCaDySbO6, NaTbMnWO6


# K3EuF6 polymorphs (±7 meV/atom)

A) Fm-3m, 203.5 Å³ per formula unit, relative energy 0 meV/atom
   K: 12 F at 3.30 Å
   K: 6 F at 2.47 Å
   Eu: 6 F at 2.20 Å
   F: 1 Eu at 2.20 Å, 5 K at 2.47–3.30 Å
B) I4/mmm, 229.4 Å³ per formula unit, relative energy 42 meV/atom
   K: 4 F at 2.65 Å
   K: 2 F at 2.37 Å
   Eu: 6 F at 2.20–2.22 Å
   F: 1 Eu at 2.20 Å, 2 K at 2.65 Å
   F: 1 Eu at 2.22 Å, 1 K at 2.37 Å


# Crystal structures (±1.2 kcal/mol per atom)

### LaEuZn2
Space group Fm-3m (No. 225), 16 atoms in the conventional cell
Cell: a = 7.517 Å
La ×4; neighbours 8 Zn at 3.25 Å, 6 Eu at 3.76 Å
Eu ×4; neighbours 8 Zn at 3.25 Å, 6 La at 3.76 Å
Zn ×8; neighbours 4 Eu at 3.25 Å, 4 La at 3.25 Å
Volume 106.2 Å³ per formula unit, formation energy -24 kcal/mol
Same arrangement of atoms: MgNdTl2, MgGdHg2, ScNi2In, HoErTl2

### Ni3Cr2TiP6O24
Space group R3 (No. 146), 108 atoms in the conventional cell
Cell: a = 8.440 Å, c = 19.719 Å
Ti ×3; neighbours 6 O at 1.82–2.04 Å
Cr ×3; neighbours 6 O at 1.99–2.03 Å
Cr ×3; neighbours 6 O at 2.01–2.03 Å
Ni ×3; neighbours 6 O at 1.96–2.09 Å
Ni ×3; neighbours 6 O at 1.95–2.08 Å
Ni ×3; neighbours 6 O at 1.87–1.88 Å
P ×9; neighbours 4 O at 1.47–1.61 Å
P ×9; neighbours 4 O at 1.51–1.54 Å
O ×9; neighbours 1 P at 1.47 Å, 1 Ni at 1.95 Å
O ×9; neighbours 1 P at 1.54 Å, 1 Cr at 1.99 Å, 1 Ni at 2.09 Å
O ×9; neighbours 1 P at 1.54 Å, 1 Ti at 1.82 Å
O ×9; neighbours 1 P at 1.54 Å, 1 Cr at 2.01 Å, 1 Ni at 2.08 Å
O ×9; neighbours 1 P at 1.48 Å, 1 Ni at 1.96 Å
O ×9; neighbours 1 P at 1.58 Å, 1 Cr at 2.03 Å, 1 Ti at 2.04 Å
O ×9; neighbours 1 P at 1.61 Å, 1 Ni at 1.88 Å, 1 Cr at 2.03 Å
O ×9; neighbours 1 P at 1.51 Å, 1 Ni at 1.87 Å
Volume 405.5 Å³ per formula unit, formation energy -1824 kcal/mol
Same arrangement of atoms: Ni3Cr2VP6O24, Co2MnV3P6O24, CoFe2V3P6O24, Fe3NbV2P6O24

### LiSbP4O12
Space group P2_1/c (No. 14), 72 atoms in the conventional cell
Cell: a = 10.041 Å, b = 9.020 Å, c = 12.473 Å, β = 124.00 °
Li ×4; neighbours 4 O at 1.86–2.11 Å
Sb ×4; neighbours 5 O at 2.02–2.36 Å
P ×4; neighbours 4 O at 1.47–1.58 Å
P ×4; neighbours 4 O at 1.46–1.60 Å
P ×4; neighbours 4 O at 1.48–1.60 Å
P ×4; neighbours 4 O at 1.48–1.61 Å
O ×4; neighbours 1 P at 1.47 Å, 1 Li at 2.00 Å
O ×4; neighbours 1 P at 1.48 Å, 1 Sb at 2.36 Å
O ×4; neighbours 1 P at 1.51 Å, 1 Sb at 2.13 Å
O ×4; neighbours 2 P at 1.58 Å
O ×4; neighbours 1 P at 1.46 Å, 1 Li at 1.86 Å
O ×4; neighbours 1 P at 1.50 Å, 1 Sb at 2.17 Å
O ×4; neighbours 2 P at 1.57–1.61 Å
O ×4; neighbours 1 P at 1.52 Å, 1 Sb at 2.02 Å
O ×4; neighbours 2 P at 1.60 Å
O ×4; neighbours 1 P at 1.49 Å, 2 Li at 1.94–2.11 Å
O ×4; neighbours 2 P at 1.57 Å
O ×4; neighbours 1 P at 1.48 Å, 1 Sb at 2.29 Å
Volume 234.1 Å³ per formula unit, formation energy -959 kcal/mol

### NaScHfSiS2O12
Space group Cc (No. 9), 216 atoms in the conventional cell
Cell: a = 15.287 Å, b = 8.791 Å, c = 22.870 Å, β = 90.21 °
Na ×4; neighbours 5 O at 2.29–2.48 Å
Na ×4; neighbours 6 O at 2.26–2.86 Å
Na ×4; neighbours 5 O at 2.26–2.72 Å
Hf ×4; neighbours 6 O at 1.91–2.19 Å
Hf ×4; neighbours 6 O at 1.92–2.22 Å
Hf ×4; neighbours 6 O at 1.98–2.16 Å
Sc ×4; neighbours 6 O at 1.98–2.20 Å
Sc ×4; neighbours 6 O at 1.93–2.25 Å
Sc ×4; neighbours 6 O at 1.93–2.17 Å
Si ×4; neighbours 4 O at 1.60–1.64 Å
Si ×4; neighbours 4 O at 1.60–1.65 Å
Si ×4; neighbours 4 O at 1.58–1.65 Å
S ×4; neighbours 4 O at 1.45–1.48 Å
S ×4; neighbours 4 O at 1.45–1.48 Å
S ×4; neighbours 4 O at 1.45–1.48 Å
S ×4; neighbours 4 O at 1.45–1.49 Å
S ×4; neighbours 4 O at 1.45–1.48 Å
S ×4; neighbours 4 O at 1.45–1.48 Å
O ×4; neighbours 1 Si at 1.62 Å, 1 Hf at 1.91 Å
O ×4; neighbours 1 S at 1.47 Å, 1 Hf at 2.19 Å
O ×4; neighbours 1 S at 1.48 Å, 1 Hf at 2.14 Å
O ×4; neighbours 1 Si at 1.61 Å, 1 Sc at 1.98 Å, 1 Na at 2.46 Å
O ×4; neighbours 1 S at 1.45 Å, 1 Sc at 2.12 Å
O ×4; neighbours 1 S at 1.45 Å, 1 Sc at 2.09 Å
O ×4; neighbours 1 S at 1.48 Å, 1 Hf at 2.11 Å
O ×4; neighbours 1 Si at 1.65 Å, 1 Hf at 1.92 Å, 1 Na at 2.72 Å
O ×4; neighbours 1 S at 1.47 Å, 1 Hf at 2.18 Å
O ×4; neighbours 1 S at 1.45 Å, 1 Sc at 2.18 Å
O ×4; neighbours 1 S at 1.45 Å, 1 Sc at 2.12 Å
O ×4; neighbours 1 Si at 1.61 Å, 1 Sc at 1.93 Å, 1 Na at 2.48 Å
O ×4; neighbours 1 S at 1.48 Å, 1 Hf at 2.08 Å
O ×4; neighbours 1 Si at 1.64 Å, 1 Hf at 1.98 Å, 1 Na at 2.46 Å
O ×4; neighbours 1 S at 1.48 Å, 1 Hf at 2.08 Å
O ×4; neighbours 1 S at 1.45 Å, 1 Sc at 2.17 Å
O ×4; neighbours 1 S at 1.45 Å, 1 Sc at 2.15 Å
O ×4; neighbours 1 Si at 1.58 Å, 1 Sc at 1.93 Å
O ×4; neighbours 1 S at 1.48 Å, 1 Hf at 2.12 Å
O ×4; neighbours 1 S at 1.46 Å, 1 Hf at 2.16 Å
O ×4; neighbours 1 Si at 1.65 Å, 1 Hf at 1.94 Å, 1 Na at 2.35 Å
O ×4; neighbours 1 S at 1.46 Å, 1 Sc at 2.20 Å, 1 Na at 2.44 Å
O ×4; neighbours 1 Si at 1.60 Å, 1 Sc at 1.99 Å, 1 Na at 2.29 Å
O ×4; neighbours 1 S at 1.45 Å, 1 Sc at 2.13 Å
O ×4; neighbours 1 Si at 1.64 Å, 1 Hf at 1.95 Å, 1 Na at 2.37 Å
O ×4; neighbours 1 S at 1.48 Å, 1 Hf at 2.11 Å, 1 Na at 2.86 Å
O ×4; neighbours 1 S at 1.48 Å, 1 Hf at 2.22 Å, 1 Na at 2.53 Å
O ×4; neighbours 1 S at 1.45 Å, 1 Sc at 2.25 Å, 1 Na at 2.70 Å
O ×4; neighbours 1 Si at 1.61 Å, 1 Sc at 1.95 Å, 1 Na at 2.26 Å
O ×4; neighbours 1 S at 1.46 Å, 1 Sc at 2.14 Å, 1 Na at 2.77 Å
O ×4; neighbours 1 S at 1.47 Å, 1 Hf at 2.10 Å
O ×4; neighbours 1 S at 1.49 Å, 1 Hf at 2.16 Å, 1 Na at 2.44 Å
O ×4; neighbours 1 Si at 1.63 Å, 1 Hf at 2.00 Å, 1 Na at 2.30 Å
O ×4; neighbours 1 Si at 1.60 Å, 1 Sc at 1.98 Å, 1 Na at 2.26 Å
O ×4; neighbours 1 S at 1.46 Å, 1 Sc at 2.15 Å
O ×4; neighbours 1 S at 1.45 Å, 1 Sc at 2.13 Å
Volume 256.1 Å³ per formula unit, formation energy -1094 kcal/mol

### Na2LiYSi6O15
Space group Cmce (No. 64), 200 atoms in the conventional cell
Cell: a = 14.494 Å, b = 17.377 Å, c = 10.354 Å
Na ×8; neighbours 5 O at 2.40–2.84 Å
Na ×8; neighbours 6 O at 2.32–2.61 Å
Li ×8; neighbours 4 O at 1.96–2.01 Å
Y ×8; neighbours 6 O at 2.21–2.26 Å
Si ×16; neighbours 4 O at 1.58–1.63 Å
Si ×16; neighbours 4 O at 1.58–1.63 Å
Si ×16; neighbours 4 O at 1.58–1.64 Å
O ×16; neighbours 2 Si at 1.61 Å
O ×8; neighbours 2 Si at 1.63 Å, 1 Na at 2.50 Å
O ×8; neighbours 2 Si at 1.64 Å, 1 Na at 2.40 Å
O ×8; neighbours 2 Si at 1.63 Å, 1 Na at 2.84 Å
O ×16; neighbours 1 Si at 1.58 Å, 1 Y at 2.21 Å, 1 Na at 2.32 Å
O ×16; neighbours 2 Si at 1.63 Å, 1 Na at 2.61 Å
O ×16; neighbours 2 Si at 1.63 Å, 1 Na at 2.50 Å
O ×16; neighbours 1 Si at 1.58 Å, 1 Li at 2.01 Å, 1 Y at 2.26 Å, 1 Na at 2.79 Å
O ×16; neighbours 1 Si at 1.58 Å, 1 Li at 1.96 Å, 1 Y at 2.21 Å
Volume 326.0 Å³ per formula unit, formation energy -1812 kcal/mol

### Sr4CaFe5O15
Space group P4/m (No. 83), 25 atoms in the conventional cell
Cell: a = 8.510 Å, c = 3.808 Å
Sr ×4; neighbours 12 O at 2.68–2.73 Å
Ca ×1; neighbours 12 O at 2.65–2.67 Å
Fe ×1; neighbours 6 O at 1.90 Å
Fe ×4; neighbours 6 O at 1.89–1.92 Å
O ×1; neighbours 2 Fe at 1.90 Å, 4 Sr at 2.70 Å
O ×2; neighbours 2 Fe at 1.92 Å, 4 Sr at 2.69 Å
O ×4; neighbours 2 Fe at 1.90 Å, 1 Ca at 2.65 Å, 3 Sr at 2.68–2.73 Å
O ×4; neighbours 2 Fe at 1.90 Å, 4 Sr at 2.68–2.71 Å
O ×4; neighbours 2 Fe at 1.89 Å, 2 Ca at 2.67 Å, 2 Sr at 2.71 Å
Volume 275.8 Å³ per formula unit, formation energy -1293 kcal/mol

### K3MnF6
Space group I4/mmm (No. 139), 20 atoms in the conventional cell
Cell: a = 6.066 Å, c = 9.015 Å
K ×4; neighbours 12 F at 3.04–3.12 Å
K ×2; neighbours 6 F at 2.44 Å
Mn ×2; neighbours 6 F at 1.85–2.05 Å
F ×8; neighbours 1 Mn at 1.85 Å, 5 K at 2.44–3.12 Å
F ×4; neighbours 1 Mn at 2.05 Å, 5 K at 2.45–3.04 Å
Volume 165.9 Å³ per formula unit, formation energy -679 kcal/mol
Same arrangement of atoms: K3PdF6, Rb3PdF6, Cs3TiF6, Rb3TiF6

### MnNb4O12
Space group P1 (No. 1), 17 atoms in the conventional cell
Cell: a = 5.028 Å, b = 5.512 Å, c = 7.537 Å, α = 83.37 °, β = 88.80 °, γ = 89.41 °
Mn ×1; neighbours 6 O at 1.84–1.98 Å, 1 Nb at 2.81 Å
Nb ×1; neighbours 6 O at 1.78–2.21 Å
Nb ×1; neighbours 6 O at 1.78–2.25 Å
Nb ×1; neighbours 6 O at 1.82–2.17 Å, 1 Mn at 2.81 Å
Nb ×1; neighbours 6 O at 1.77–2.15 Å
O ×1; neighbours 1 Mn at 1.90 Å, 2 Nb at 1.99–2.13 Å
O ×1; neighbours 2 Nb at 1.82–2.01 Å
O ×1; neighbours 2 Nb at 1.78–2.15 Å
O ×1; neighbours 2 Nb at 1.96–2.10 Å, 1 Mn at 1.98 Å
O ×1; neighbours 2 Nb at 1.84–1.97 Å
O ×1; neighbours 2 Nb at 1.78–2.09 Å
O ×1; neighbours 1 Mn at 1.88 Å, 2 Nb at 1.97–2.25 Å
O ×1; neighbours 1 Mn at 1.86 Å, 2 Nb at 2.03–2.19 Å
O ×1; neighbours 2 Nb at 1.94–2.12 Å, 1 Mn at 1.94 Å
O ×1; neighbours 2 Nb at 1.77–2.21 Å
O ×1; neighbours 1 Mn at 1.84 Å, 2 Nb at 2.04–2.17 Å
O ×1; neighbours 2 Nb at 1.84–1.98 Å
Volume 207.5 Å³ per formula unit, formation energy -1020 kcal/mol


KLaEuSbO6
Space group F-43m (No. 216), 40 atoms in the conventional cell
Cell: a = 8.329 Å
K ×4 at 0.5000 0.5000 0.0000; neighbours 12 O at 2.95 Å
La ×4 at 0.5000 0.5000 0.5000; neighbours 12 O at 2.95 Å
Eu ×4 at 0.2500 0.7500 0.7500; neighbours 6 O at 2.21 Å
Sb ×4 at 0.2500 0.7500 0.2500; neighbours 6 O at 1.95 Å
O ×24 at 0.0154 0.7500 0.2500; neighbours 1 Sb at 1.95 Å, 1 Eu at 2.21 Å, 2 La at 2.95 Å, 2 K at 2.95 Å
Volume 144.4 Å³ per formula unit, formation energy -607 kcal/mol

---

CdPr2S4
Space group I-42d (No. 122), 28 atoms in the conventional cell
Cell: a = 8.347 Å, c = 8.764 Å
Pr ×8 at 0.8651 0.2500 0.6250; neighbours 8 S at 2.77–3.17 Å
Cd ×4 at 0.5000 0.0000 0.7500; neighbours 4 S at 2.68 Å
S ×16 at 0.8071 0.9300 0.6895; neighbours 1 Cd at 2.68 Å, 4 Pr at 2.77–3.17 Å
Volume 152.7 Å³ per formula unit, formation energy -304 kcal/mol

---

Y5Ni2Bi
Space group I4/mcm (No. 140), 32 atoms in the conventional cell
Cell: a = 7.744 Å, c = 13.102 Å
Y ×4 at 0.5000 0.5000 0.5000; neighbours 4 Ni at 3.03 Å, 2 Bi at 3.28 Å, 8 Y at 3.44 Å
Y ×16 at 0.1546 0.6546 0.3626; neighbours 3 Ni at 2.86–2.95 Å, 2 Bi at 3.28 Å, 11 Y at 3.39–4.14 Å
Ni ×8 at 0.8677 0.3677 0.0000; neighbours 8 Y at 2.86–3.03 Å, 1 Ni at 2.90 Å
Bi ×4 at 0.5000 0.5000 0.2500; neighbours 10 Y at 3.28 Å
Volume 196.4 Å³ per formula unit, formation energy -96 kcal/mol

---

DyYCu2
Space group Fm-3m (No. 225), 16 atoms in the conventional cell
Cell: a = 6.904 Å
Dy ×4 at 0.0000 0.5000 0.0000; neighbours 8 Cu at 2.99 Å, 6 Y at 3.45 Å
Y ×4 at 0.0000 0.0000 0.0000; neighbours 8 Cu at 2.99 Å, 6 Dy at 3.45 Å
Cu ×8 at 0.2500 0.7500 0.2500; neighbours 4 Y at 2.99 Å, 4 Dy at 2.99 Å
Volume 82.3 Å³ per formula unit, formation energy -20 kcal/mol

---

TiRh2Cd
Space group Fm-3m (No. 225), 16 atoms in the conventional cell
Cell: a = 6.225 Å
Ti ×4 at 0.5000 0.5000 0.0000; neighbours 8 Rh at 2.70 Å, 6 Cd at 3.11 Å
Cd ×4 at 0.0000 0.0000 0.5000; neighbours 8 Rh at 2.70 Å, 6 Ti at 3.11 Å
Rh ×8 at 0.7500 0.7500 0.7500; neighbours 4 Cd at 2.70 Å, 4 Ti at 2.70 Å, 6 Rh at 3.11 Å
Volume 60.3 Å³ per formula unit, formation energy -55 kcal/mol

---

ZnOsO3
Space group Pm-3m (No. 221), 5 atoms in the conventional cell
Cell: a = 3.849 Å
Zn ×1 at 0.5000 0.5000 0.5000
Os ×1 at 0.0000 0.0000 0.0000; neighbours 6 O at 1.92 Å
O ×3 at 0.0000 0.0000 0.5000; neighbours 2 Os at 1.92 Å
Volume 57.0 Å³ per formula unit, formation energy -73 kcal/mol

---

Li4Cr2Ti3V4O18
Space group P1 (No. 1), 62 atoms in the conventional cell
Cell: a = 2.927 Å, b = 9.216 Å, c = 23.103 Å, α = 90.02 °, β = 90.06 °, γ = 90.19 °
Li: neighbours 4 to 5 O at 1.93–2.42 Å
Ti: neighbours 6 O at 1.84–2.14 Å
V: neighbours 6 O at 1.75–2.30 Å
Cr: neighbours 6 O at 1.95–2.05 Å
O: neighbours 0 to 3 V at 1.75–2.30 Å, 0 to 2 Cr at 1.95–2.05 Å, 0 to 3 Ti at 1.84–2.14 Å, 0 to 2 Li at 1.93–2.42 Å
Volume 311.6 Å³ per formula unit, formation energy -1888 kcal/mol

---

V2CrMn
Space group Fm-3m (No. 225), 16 atoms in the conventional cell
Cell: a = 5.816 Å
Mn ×4 at 0.5000 0.5000 0.0000; neighbours 8 V at 2.52 Å, 6 Cr at 2.91 Å
V ×8 at 0.7500 0.2500 0.7500; neighbours 4 Cr at 2.52 Å, 4 Mn at 2.52 Å, 6 V at 2.91 Å
Cr ×4 at 0.0000 0.5000 0.0000; neighbours 8 V at 2.52 Å, 6 Mn at 2.91 Å
Volume 49.2 Å³ per formula unit, formation energy -13 kcal/mol


# LaEu2SbO6 polymorphs (±6 kJ/mol)

A) Pn-3, 150.7 Å³ per formula unit, energy above the lowest 0.0 kJ/mol; a = 8.448 Å; origin choice 2
   La (0.500, 0.500, 0.500): 6 O at 2.35 Å
   Eu (0.250, 0.250, 0.250): 12 O at 2.98 Å
   Eu (0.750, 0.750, 0.250): 8 O at 2.52–3.08 Å
   Sb (0.000, 0.000, 0.000): 6 O at 1.98 Å
   O (0.964, 0.043, 0.228): 1 Sb at 1.98 Å, 1 La at 2.35 Å, 3 Eu at 2.52–3.08 Å
B) Fm-3m, 154.4 Å³ per formula unit, energy above the lowest 69.5 kJ/mol; a = 8.516 Å
   La (0.500, 0.500, 0.000): 6 O at 2.30 Å
   Eu (0.250, 0.250, 0.250): 12 O at 3.02 Å
   Sb (0.000, 0.000, 0.500): 6 O at 1.96 Å
   O (0.770, 0.000, 0.500): 1 Sb at 1.96 Å, 1 La at 2.30 Å, 4 Eu at 3.02 Å


# LiEu3 polymorphs (±0.6 kcal/mol)

1) C2/c, 166.9 Å³ per formula unit, energy above the lowest 2.0 kcal/mol; a = 7.422 Å, b = 14.085 Å, c = 6.723 Å, β = 108.2 °
   Li (0.000, 0.706, 0.250): 8 Eu at 3.38–3.73 Å
   Eu (0.000, 0.818, 0.750): 4 Li at 3.71 Å, 10 Eu at 4.00–4.57 Å
   Eu (0.768, 0.570, 0.834): 2 Li at 3.38–3.68 Å, 9 Eu at 3.78–4.21 Å

2) Immm, 166.2 Å³ per formula unit, energy above the lowest 0.0 kcal/mol; a = 4.231 Å, b = 6.276 Å, c = 12.516 Å
   Li (0.500, 0.000, 0.000): 8 Eu at 3.46–3.78 Å
   Eu (0.000, 0.000, 0.781): 2 Li at 3.46 Å, 10 Eu at 3.86–4.23 Å
   Eu (0.000, 0.500, 0.000): 4 Li at 3.78 Å, 10 Eu at 4.10–4.23 Å